Relaxed crystal structures (calculated, machine-learned potential, ±0.05 eV per atom)

CoEuO3
Space group Pnma (No. 62), 20 atoms in the conventional cell
Cell: a = 5.380 Å, b = 7.423 Å, c = 5.217 Å
Eu ×4 at 0.9411 0.2500 0.0130; neighbours 10 O at 2.26–3.16 Å
Co ×4 at 0.5000 0.0000 0.0000; neighbours 6 O at 1.91–1.94 Å
O ×8 at 0.7032 0.0444 0.2999; neighbours 2 Co at 1.94 Å, 3 Eu at 2.30–2.57 Å
O ×4 at 0.0201 0.2500 0.5866; neighbours 2 Co at 1.91 Å, 4 Eu at 2.26–3.16 Å
Volume 52.1 Å³ per formula unit, formation energy -11.93 eV per formula unit

---

SrNiLaTaO6
Space group Cm (No. 8), 100 atoms in the conventional cell
Cell: a = 29.304 Å, b = 5.572 Å, c = 7.902 Å, β = 105.62 °
Sr ×2 at 0.0031 0.5000 0.7445; neighbours 12 O at 2.50–3.18 Å
Sr ×2 at 0.3990 0.5000 0.1592; neighbours 12 O at 2.42–3.29 Å
Sr ×2 at 0.3020 0.0000 0.5508; neighbours 12 O at 2.45–3.18 Å
Sr ×2 at 0.3962 0.5000 0.6378; neighbours 12 O at 2.50–3.24 Å
Sr ×2 at 0.0039 0.5000 0.2603; neighbours 12 O at 2.41–3.34 Å
La ×2 at 0.1967 0.5000 0.9557; neighbours 12 O at 2.28–3.29 Å
La ×2 at 0.3000 0.0000 0.0551; neighbours 12 O at 2.42–3.29 Å
La ×2 at 0.1048 0.0000 0.3443; neighbours 12 O at 2.45–3.14 Å
La ×2 at 0.1909 0.5000 0.4227; neighbours 12 O at 2.39–3.34 Å
La ×2 at 0.1009 0.0000 0.8570; neighbours 12 O at 2.33–3.28 Å
Ta ×2 at 0.4998 0.5000 0.9978; neighbours 6 O at 1.92–2.04 Å
Ta ×2 at 0.4996 0.5000 0.5001; neighbours 6 O at 1.92–2.05 Å
Ta ×2 at 0.3978 0.0000 0.8944; neighbours 6 O at 1.92–2.08 Å
Ta ×2 at 0.2996 0.5000 0.3012; neighbours 6 O at 1.95–2.00 Å
Ta ×2 at 0.2024 0.0000 0.6979; neighbours 6 O at 1.93–2.01 Å
Ni ×2 at 0.4011 0.0000 0.4015; neighbours 6 O at 2.05–2.09 Å
Ni ×2 at 0.2992 0.5000 0.8006; neighbours 6 O at 2.04–2.11 Å
Ni ×2 at 0.2004 0.0000 0.1979; neighbours 6 O at 2.00–2.08 Å
Ni ×2 at 0.1000 0.5000 0.6001; neighbours 6 O at 2.00–2.08 Å
Ni ×2 at 0.0994 0.5000 0.0984; neighbours 6 O at 2.01–2.08 Å
O ×4 at 0.4528 0.2532 0.4209; neighbours 1 Ta at 1.92 Å, 1 Ni at 2.05 Å, 4 Sr at 2.62–3.02 Å
O ×2 at 0.4848 0.5000 0.7389; neighbours 2 Ta at 1.97–2.05 Å, 3 Sr at 2.50–2.84 Å, 1 La at 3.28 Å
O ×2 at 0.0157 0.0000 0.2655; neighbours 2 Ta at 2.03 Å, 1 La at 2.52 Å, 3 Sr at 2.81–3.29 Å
O ×4 at 0.4507 0.7488 0.9929; neighbours 2 Ta at 1.99–2.08 Å, 4 Sr at 2.65–3.15 Å
O ×4 at 0.3512 0.7534 0.8175; neighbours 1 Ta at 1.92 Å, 1 Ni at 2.06 Å, 3 Sr at 2.60–3.04 Å, 1 La at 3.03 Å
O ×2 at 0.3856 0.0000 0.1301; neighbours 1 Ta at 1.99 Å, 1 Ni at 2.07 Å, 1 La at 2.42 Å, 3 Sr at 2.81–3.34 Å
O ×2 at 0.4146 0.0000 0.6745; neighbours 1 Ta at 1.93 Å, 1 Ni at 2.09 Å, 4 Sr at 2.50–3.18 Å
O ×4 at 0.3474 0.2503 0.3793; neighbours 1 Ta at 1.95 Å, 1 Ni at 2.07 Å, 3 Sr at 2.55–2.94 Å, 1 La at 2.92 Å
O ×4 at 0.2502 0.2543 0.2002; neighbours 1 Ta at 2.00 Å, 1 Ni at 2.03 Å, 3 La at 2.52–3.10 Å, 1 Sr at 3.12 Å
O ×2 at 0.2815 0.5000 0.5235; neighbours 1 Ta at 1.97 Å, 1 Ni at 2.11 Å, 1 La at 2.56 Å, 3 Sr at 2.85–3.24 Å
O ×2 at 0.3133 0.5000 0.0687; neighbours 1 Ta at 1.98 Å, 1 Ni at 2.05 Å, 1 Sr at 2.42 Å, 3 La at 2.81–3.29 Å
O ×4 at 0.1525 0.7554 0.6082; neighbours 1 Ta at 1.98 Å, 1 Ni at 2.08 Å, 4 La at 2.52–3.10 Å
O ×4 at 0.2492 0.7547 0.8018; neighbours 1 Ta at 1.95 Å, 1 Ni at 2.04 Å, 3 La at 2.55–3.34 Å, 1 Sr at 3.14 Å
O ×2 at 0.1834 0.0000 0.9242; neighbours 1 Ta at 2.01 Å, 1 Ni at 2.08 Å, 4 La at 2.33–3.29 Å
O ×2 at 0.2152 0.0000 0.4708; neighbours 1 Ta at 1.93 Å, 1 Ni at 2.08 Å, 1 Sr at 2.45 Å, 3 La at 2.87–3.12 Å
O ×4 at 0.1499 0.2448 0.1879; neighbours 2 Ni at 2.00–2.04 Å, 4 La at 2.39–2.96 Å
O ×4 at 0.0480 0.2387 0.0096; neighbours 1 Ta at 1.92 Å, 1 Ni at 2.08 Å, 2 La at 2.58–3.03 Å, 2 Sr at 2.60–3.02 Å
O ×2 at 0.0892 0.5000 0.3394; neighbours 2 Ni at 2.00 Å, 1 Sr at 2.41 Å, 3 La at 2.82–2.88 Å
O ×2 at 0.1158 0.5000 0.8644; neighbours 2 Ni at 2.01–2.03 Å, 3 La at 2.28–2.82 Å, 1 Sr at 3.18 Å
O ×4 at 0.0501 0.7640 0.5933; neighbours 1 Ta at 1.97 Å, 1 Ni at 2.06 Å, 2 Sr at 2.52–3.00 Å, 2 La at 2.57–3.14 Å
Volume 124.3 Å³ per formula unit, formation energy -30.51 eV per formula unit

---

OsPdAl2
Space group Fm-3m (No. 225), 16 atoms in the conventional cell
Cell: a = 6.010 Å
Al ×8 at 0.7500 0.7500 0.7500; neighbours 4 Os at 2.60 Å, 4 Pd at 2.60 Å, 6 Al at 3.00 Å
Os ×4 at 0.5000 0.5000 0.5000; neighbours 8 Al at 2.60 Å, 6 Pd at 3.00 Å
Pd ×4 at 0.5000 0.0000 0.5000; neighbours 8 Al at 2.60 Å, 6 Os at 3.00 Å
Volume 54.3 Å³ per formula unit, formation energy -2.51 eV per formula unit
Same arrangement of atoms: Ti2TcZn, ZrRu2Sb, LiCoAl2, Zr2FeCo

---

NaHS
Space group R3m (No. 160), 9 atoms in the conventional cell
Cell: a = 4.414 Å, c = 8.924 Å
Na ×3 at 0.6667 0.3333 0.8353; neighbours 6 S at 2.91–3.00 Å
H ×3 at 0.6667 0.3333 0.4755; neighbours 1 S at 1.34 Å
S ×3 at 0.6667 0.3333 0.3251; neighbours 1 H at 1.34 Å, 6 Na at 2.91–3.00 Å
Volume 50.2 Å³ per formula unit, formation energy -2.49 eV per formula unit
Same arrangement of atoms: NaHO, KHS

---

MoWTeS3
Space group P3m1 (No. 156), 12 atoms in the conventional cell
Cell: a = 3.234 Å, c = 33.756 Å
Te ×1 at 0.3333 0.6667 0.7150; neighbours 3 W at 2.68 Å, 6 Te at 3.23 Å
Te ×1 at 0.3333 0.6667 0.6012; neighbours 3 W at 2.68 Å, 6 Te at 3.23 Å
Mo ×1 at 0.3333 0.6667 0.1016; neighbours 6 S at 2.42 Å
Mo ×1 at 0.3333 0.6667 0.4615; neighbours 6 S at 2.42 Å
W ×1 at 0.6667 0.3333 0.2817; neighbours 6 S at 2.42 Å
W ×1 at 0.6667 0.3333 0.6582; neighbours 6 Te at 2.68 Å, 6 W at 3.23 Å
S ×1 at 0.3333 0.6667 0.3273; neighbours 3 W at 2.42 Å
S ×1 at 0.6667 0.3333 0.0562; neighbours 3 Mo at 2.42 Å
S ×1 at 0.6667 0.3333 0.4160; neighbours 3 Mo at 2.42 Å
S ×1 at 0.6667 0.3333 0.1472; neighbours 3 Mo at 2.42 Å
S ×1 at 0.6667 0.3333 0.5070; neighbours 3 Mo at 2.42 Å
S ×1 at 0.3333 0.6667 0.2360; neighbours 3 W at 2.42 Å
Volume 152.9 Å³ per formula unit, formation energy -3.91 eV per formula unit

---

MgPr4Ru
Space group F-43m (No. 216), 96 atoms in the conventional cell
Cell: a = 13.975 Å
Pr ×24 at 0.6890 0.5000 0.5000; neighbours 2 Mg at 3.40 Å, 10 Pr at 3.56–3.73 Å, 2 Ru at 3.56 Å
Pr ×24 at 0.7500 0.9379 0.2500; neighbours 2 Ru at 2.81 Å, 2 Mg at 3.61 Å, 10 Pr at 3.70–3.77 Å
Pr ×16 at 0.4052 0.4052 0.9052; neighbours 3 Ru at 2.92 Å, 9 Pr at 3.56–3.77 Å, 3 Mg at 3.60 Å
Mg ×16 at 0.6715 0.1715 0.1715; neighbours 3 Mg at 3.10 Å, 9 Pr at 3.40–3.61 Å
Ru ×16 at 0.6125 0.1125 0.6125; neighbours 9 Pr at 2.81–3.56 Å
Volume 170.6 Å³ per formula unit, formation energy -1.10 eV per formula unit
Same arrangement of atoms: Lu4PdCd, Sm4PdCd, Tm4IrCd, MgY4Ir

Relaxed crystal structures (±0.03 eV per atom)

### NaPd6YO8
Space group Pm-3 (No. 200), 16 atoms in the conventional cell
Cell: a = 5.712 Å
Na ×1 at 0.0000 0.0000 0.0000; neighbours 8 O at 2.56 Å
Y ×1 at 0.5000 0.5000 0.5000; neighbours 8 O at 2.38 Å
Pd ×6 at 0.7513 0.5000 0.0000; neighbours 4 O at 2.02 Å
O ×8 at 0.7410 0.7410 0.7410; neighbours 3 Pd at 2.02 Å, 1 Y at 2.38 Å, 1 Na at 2.56 Å
Volume 186.4 Å³ per formula unit, formation energy -20.50 eV per formula unit

### Ni17Ge4Se4
Space group P4mm (No. 99), 25 atoms in the conventional cell
Cell: a = 3.583 Å, c = 25.242 Å
Ni ×2 at 0.0000 0.5000 0.5033; neighbours 8 Ni at 2.50–2.53 Å, 4 Ge at 2.51–2.54 Å
Ni ×2 at 0.5000 0.0000 0.9974; neighbours 8 Ni at 2.50–2.53 Å, 4 Ge at 2.52 Å
Ni ×2 at 0.0000 0.5000 0.3637; neighbours 2 Se at 2.42 Å, 2 Ge at 2.49 Å, 6 Ni at 2.53 Å
Ni ×2 at 0.5000 0.0000 0.8580; neighbours 2 Se at 2.32 Å, 2 Ge at 2.50 Å, 2 Ni at 2.52 Å
Ni ×2 at 0.5000 0.0000 0.1369; neighbours 2 Se at 2.32 Å, 2 Ge at 2.50 Å, 2 Ni at 2.53 Å
Ni ×2 at 0.0000 0.5000 0.6426; neighbours 2 Se at 2.32 Å, 2 Ge at 2.51 Å, 2 Ni at 2.52 Å
Ni ×1 at 0.0000 0.0000 0.4345; neighbours 8 Ni at 2.50–2.53 Å, 4 Ge at 2.53 Å
Ni ×1 at 0.5000 0.5000 0.9283; neighbours 8 Ni at 2.50–2.52 Å, 4 Ge at 2.53 Å
Ni ×1 at 0.5000 0.5000 0.0664; neighbours 8 Ni at 2.50–2.53 Å, 4 Ge at 2.53 Å
Ni ×1 at 0.0000 0.0000 0.5724; neighbours 8 Ni at 2.50–2.52 Å, 4 Ge at 2.53 Å
Ni ×1 at 0.5000 0.5000 0.2861; neighbours 5 Se at 2.30–2.56 Å
Ge ×1 at 0.5000 0.5000 0.4322; neighbours 12 Ni at 2.49–2.54 Å
Ge ×1 at 0.0000 0.0000 0.9271; neighbours 12 Ni at 2.50–2.53 Å
Ge ×1 at 0.0000 0.0000 0.0676; neighbours 12 Ni at 2.50–2.53 Å
Ge ×1 at 0.5000 0.5000 0.5731; neighbours 12 Ni at 2.51–2.53 Å
Se ×1 at 0.0000 0.0000 0.2994; neighbours 8 Ni at 2.42–2.56 Å
Se ×1 at 0.5000 0.5000 0.7995; neighbours 4 Ni at 2.32 Å
Se ×1 at 0.5000 0.5000 0.1950; neighbours 5 Ni at 2.30–2.32 Å
Se ×1 at 0.0000 0.0000 0.7011; neighbours 4 Ni at 2.32 Å
Volume 324.0 Å³ per formula unit, formation energy -8.85 eV per formula unit